Crystal structures (computed, machine-learned potential, ±3 kJ/mol per atom)

### K3Ag3Nb2S8
Space group C2/c (No. 15), 64 atoms in the conventional cell
Cell: a = 24.262 Å, b = 5.922 Å, c = 13.578 Å, β = 118.82 °
K ×8 at 0.3041 0.9046 0.3893; neighbours 8 S at 3.20–3.84 Å
K ×4 at 0.5000 0.5000 0.5000; neighbours 8 S at 3.28–3.66 Å
Nb ×8 at 0.6296 0.8148 0.7824; neighbours 4 S at 2.27–2.32 Å
Ag ×4 at 0.5000 0.8319 0.7500; neighbours 4 S at 2.53–2.56 Å
Ag ×8 at 0.6299 0.3158 0.7964; neighbours 4 S at 2.52–2.58 Å
S ×8 at 0.4498 0.9617 0.3493; neighbours 1 Nb at 2.31 Å, 2 Ag at 2.53–2.58 Å, 3 K at 3.28–3.84 Å
S ×8 at 0.3399 0.4134 0.3179; neighbours 1 Nb at 2.28 Å, 1 Ag at 2.57 Å, 4 K at 3.26–3.49 Å
S ×8 at 0.2146 0.4767 0.3990; neighbours 1 Nb at 2.27 Å, 1 Ag at 2.53 Å, 3 K at 3.20–3.74 Å
S ×8 at 0.5968 0.6118 0.8908; neighbours 1 Nb at 2.32 Å, 2 Ag at 2.52–2.56 Å, 2 K at 3.28–3.39 Å
Volume 427.3 Å³ per formula unit, formation energy -1484 kJ/mol

### K2AgNbS4
Space group C2/c (No. 15), 32 atoms in the conventional cell
Cell: a = 13.042 Å, b = 5.883 Å, c = 12.923 Å, β = 120.25 °
K ×8 at 0.3186 0.1241 0.8874; neighbours 8 S at 3.29–3.68 Å
Nb ×4 at 0.5000 0.1229 0.2500; neighbours 4 S at 2.28–2.29 Å
Ag ×4 at 0.5000 0.6229 0.2500; neighbours 4 S at 2.53–2.55 Å
S ×8 at 0.3356 0.0888 0.6314; neighbours 1 Nb at 2.28 Å, 1 Ag at 2.55 Å, 4 K at 3.29–3.68 Å
S ×8 at 0.4543 0.6604 0.8688; neighbours 1 Nb at 2.29 Å, 1 Ag at 2.53 Å, 4 K at 3.30–3.68 Å
Volume 214.1 Å³ per formula unit, formation energy -855 kJ/mol

### K2AgNbS4
Space group Fddd (No. 70), 64 atoms in the conventional cell, origin choice 2
Cell: a = 5.881 Å, b = 13.041 Å, c = 22.330 Å
K ×16 at 0.1250 0.6250 0.8063; neighbours 8 S at 3.30–3.68 Å
Nb ×8 at 0.1250 0.6250 0.6250; neighbours 4 S at 2.29 Å
Ag ×8 at 0.6250 0.6250 0.6250; neighbours 4 S at 2.54 Å
S ×32 at 0.5891 0.7699 0.4344; neighbours 1 Nb at 2.29 Å, 1 Ag at 2.54 Å, 4 K at 3.30–3.68 Å
Volume 214.1 Å³ per formula unit, formation energy -855 kJ/mol